Polymorphs of SrH12B12O8 (calculated, ±5 kcal/mol)

a) P1, 348.4 Å³ per formula unit, energy above the lowest 521.3 kcal/mol; a = 6.869 Å, b = 7.264 Å, c = 7.344 Å, α = 107.7 °, β = 92.8 °, γ = 91.2 °
   Sr: 3 O at 2.42–2.71 Å, 5 H at 2.44–2.70 Å, 5 B at 3.02–3.33 Å
   B: 1 H at 1.18–1.20 Å, 2 to 5 B at 1.74–1.90 Å, 0 to 1 Sr at 3.02–3.33 Å, 0 to 1 O at 1.47–1.61 Å
   H: 1 B at 1.18–1.20 Å, 0 to 1 Sr at 2.44–2.70 Å
   O: 0 to 2 O at 1.21–1.34 Å, 0 to 1 Sr at 2.42–2.71 Å, 0 to 3 B at 1.47–1.61 Å
b) P1, 298.1 Å³ per formula unit, energy above the lowest 0.0 kcal/mol; a = 6.927 Å, b = 6.958 Å, c = 7.293 Å, α = 67.4 °, β = 71.3 °, γ = 70.4 °
   Sr: 6 O at 2.42–2.71 Å
   B: 0 to 1 H at 1.18–1.35 Å, 2 to 5 B at 1.69–1.95 Å, 0 to 1 O at 1.23–1.43 Å
   H: 0 to 2 B at 1.18–1.35 Å, 0 to 1 O at 0.97–1.00 Å
   O: 0 to 2 H at 0.97–1.00 Å, 0 to 1 B at 1.23–1.43 Å, 0 to 1 Sr at 2.42–2.71 Å

Polymorphs of SrH2 (±1.9 kJ/mol)

A) P6_3/mmc, 40.5 Å³ per formula unit, relative energy 13.4 kJ/mol; a = 4.077 Å, c = 5.623 Å
   Sr (0.667, 0.333, 0.750): 11 H at 2.35–2.81 Å
   H (0.667, 0.333, 0.250): 5 Sr at 2.35–2.81 Å
   H (0.000, 0.000, 0.000): 6 Sr at 2.74 Å
B) Pnma, 43.5 Å³ per formula unit, relative energy 0.0 kJ/mol; a = 6.304 Å, b = 3.809 Å, c = 7.242 Å
   Sr (0.261, 0.250, 0.888): 9 H at 2.40–2.78 Å
   H (0.027, 0.250, 0.178): 5 Sr at 2.56–2.78 Å
   H (0.855, 0.750, 0.428): 4 Sr at 2.40–2.44 Å

Polymorphs of SrH2C2O4 (±7 meV/atom)

1) P4_12_12, 117.2 Å³ per formula unit, energy above the lowest 9 meV/atom; a = 7.169 Å, c = 9.120 Å
   Sr: 8 O at 2.49–2.80 Å
   H: 1 C at 1.10 Å
   C: 1 H at 1.10 Å, 2 O at 1.25 Å
   O: 1 C at 1.25 Å, 2 Sr at 2.49–2.80 Å
2) P2_12_12_1, 106.2 Å³ per formula unit, energy above the lowest 0 meV/atom; a = 6.792 Å, b = 7.191 Å, c = 8.701 Å
   Sr: 8 O at 2.49–2.68 Å
   H: 1 C at 1.10 Å
   C: 1 H at 1.10 Å, 2 O at 1.25 Å
   O: 1 C at 1.25 Å, 2 Sr at 2.49–2.68 Å

Polymorphs of SrH4N2

A) P2_1/c, 79.8 Å³ per formula unit, energy above the lowest 0 meV/atom; a = 6.681 Å, b = 7.687 Å, c = 6.594 Å, β = 109.6 °
   Sr (0.250, 0.622, 0.498): 6 N at 2.60–2.73 Å
   H (0.063, 0.965, 0.382): 1 N at 1.02 Å
   H (0.892, 0.819, 0.259): 1 N at 1.02 Å
   H (0.625, 0.766, 0.840): 1 N at 1.02 Å
   H (0.541, 0.902, 0.646): 1 N at 1.02 Å
   N (0.023, 0.884, 0.251): 2 H at 1.02 Å, 3 Sr at 2.60–2.71 Å
   N (0.508, 0.856, 0.777): 2 H at 1.02 Å, 3 Sr at 2.61–2.73 Å

B) I4_1/amd, 81.1 Å³ per formula unit, energy above the lowest 1 meV/atom; a = 5.433 Å, c = 10.990 Å; origin choice 2
   Sr (0.500, 0.250, 0.125): 6 N at 2.61–2.72 Å
   H (0.148, 0.750, 0.330): 1 N at 1.02 Å
   N (0.500, 0.250, 0.362): 2 H at 1.02 Å, 3 Sr at 2.61–2.72 Å